Crystal structure (calculated, from a machine-learned potential, ±0.03 eV/atom)

ZnN2F4
Space group C2 (No. 5), 14 atoms in the conventional cell
Cell: a = 4.713 Å, b = 4.919 Å, c = 9.648 Å, β = 98.70 °
Zn ×2 at 0.5000 0.3575 0.5000; neighbours 4 F at 1.91 Å
N ×4 at 0.1602 0.1118 0.2049; neighbours 1 F at 1.32 Å
F ×4 at 0.2965 0.1005 0.0958; neighbours 1 N at 1.32 Å
F ×4 at 0.7227 0.1081 0.4101; neighbours 2 Zn at 1.91 Å
Volume 110.6 Å³ per formula unit, formation energy −0.388 eV/atom